Relaxed crystal structures (calculated, ±0.03 eV/atom)

TbTa3O9
Space group P1 (No. 1), 26 atoms in the conventional cell
Cell: a = 5.447 Å, b = 8.672 Å, c = 8.731 Å, α = 102.16 °, β = 108.05 °, γ = 107.88 °
Tb ×1 at 0.8116 0.1383 0.4982
Tb ×1 at 0.1612 0.8187 0.5008
Ta ×1 at 0.8304 0.9140 0.7625
Ta ×1 at 0.8243 0.4110 0.2497
Ta ×1 at 0.5094 0.2550 0.7609
Ta ×1 at 0.4811 0.7342 0.2286
Ta ×1 at 0.1720 0.0843 0.2474
Ta ×1 at 0.1549 0.5750 0.7453
O ×1 at 0.0476 0.5272 0.4998
O ×1 at 0.2506 0.3729 0.7043
O ×1 at 0.8058 0.4299 0.7370
O ×1 at 0.7361 0.1184 0.7620
O ×1 at 0.6084 0.8577 0.4995
O ×1 at 0.3908 0.1342 0.5020
O ×1 at 0.0093 0.0034 0.0058
O ×1 at 0.6339 0.3296 0.0023
O ×1 at 0.9809 0.2382 0.2840
O ×1 at 0.8892 0.9246 0.3048
O ×1 at 0.1488 0.0521 0.6958
O ×1 at 0.5131 0.2715 0.2840
O ×1 at 0.4799 0.7733 0.7474
O ×1 at 0.9837 0.7478 0.7194
O ×1 at 0.3710 0.6552 0.9904
O ×1 at 0.3813 0.9333 0.2379
O ×1 at 0.1532 0.5920 0.2402
O ×1 at 0.7104 0.6081 0.2901
Volume 175.6 Å³ per formula unit, formation energy -3.249 eV/atom

---

TbTaO4
Space group C2/c (No. 15), 24 atoms in the conventional cell
Cell: a = 6.977 Å, b = 10.959 Å, c = 5.051 Å, β = 130.22 °
Tb ×4 at 0.0000 0.3683 0.2500
Ta ×4 at 0.5000 0.6000 0.7500
O ×8 at 0.2598 0.4691 0.7867
O ×8 at 0.6553 0.7096 0.6597
Volume 73.7 Å³ per formula unit, formation energy -3.556 eV/atom

---

TbTaO4
Space group P2/c (No. 13), 12 atoms in the conventional cell
Cell: a = 5.125 Å, b = 5.453 Å, c = 5.318 Å, β = 96.71 °
Tb ×2 at 0.0000 0.2353 0.2500
Ta ×2 at 0.5000 0.3068 0.7500
O ×4 at 0.7309 0.4377 0.5075
O ×4 at 0.2517 0.9158 0.1019
Volume 73.8 Å³ per formula unit, formation energy -3.562 eV/atom

---

TbTaO4
Space group P2_1/c (No. 14), 24 atoms in the conventional cell
Cell: a = 7.479 Å, b = 5.324 Å, c = 7.550 Å, β = 98.36 °
Tb ×4 at 0.6468 0.2768 0.8923
Ta ×4 at 0.8359 0.7712 0.6866
O ×4 at 0.9335 0.0977 0.8097
O ×4 at 0.8333 0.6313 0.9371
O ×4 at 0.6707 0.5031 0.6221
O ×4 at 0.6122 0.9905 0.6685
Volume 74.4 Å³ per formula unit, formation energy -3.538 eV/atom